Relaxed crystal structures (calculated, from a machine-learned potential, ±5 kJ/mol per atom)

### PmCu2In
Space group Fm-3m (No. 225), 16 atoms in the conventional cell
Cell: a = 6.660 Å
Pm ×4; neighbours 8 Cu at 2.88 Å, 6 In at 3.33 Å, 12 Pm at 4.71 Å
In ×4; neighbours 8 Cu at 2.88 Å, 6 Pm at 3.33 Å
Cu ×8; neighbours 4 Pm at 2.88 Å, 4 In at 2.88 Å
Volume 73.8 Å³ per formula unit, formation energy -155 kJ/mol

### PrCu6In6
Space group Immm (No. 71), 26 atoms in the conventional cell
Cell: a = 5.384 Å, b = 9.113 Å, c = 9.220 Å
Pr ×2; neighbours 8 In at 3.09–3.20 Å, 12 Cu at 3.44–3.51 Å
In ×4; neighbours 6 Cu at 2.79–2.86 Å, 7 In at 2.93–3.38 Å, 1 Pr at 3.09 Å
In ×4; neighbours 6 Cu at 2.79–2.81 Å, 7 In at 2.86–3.38 Å, 1 Pr at 3.18 Å
In ×4; neighbours 6 Cu at 2.71–2.75 Å, 5 In at 3.06–3.47 Å, 2 Pr at 3.20 Å
Cu ×8; neighbours 4 Cu at 2.67–2.69 Å, 6 In at 2.71–2.79 Å, 2 Pr at 3.51 Å
Cu ×4; neighbours 4 Cu at 2.67 Å, 6 In at 2.75–2.86 Å, 2 Pr at 3.44 Å
Volume 226.2 Å³ per formula unit, formation energy -343 kJ/mol

---

Relaxed crystal structures (±3 kJ/mol per atom)

CuInS2
Space group R3m (No. 160), 12 atoms in the conventional cell
Cell: a = 3.805 Å, c = 18.411 Å
In ×3 at 0.6667 0.3333 0.3301; neighbours 6 S at 2.53–2.78 Å
Cu ×3 at 0.0000 0.0000 0.1384; neighbours 4 S at 2.27–2.37 Å
S ×3 at 0.0000 0.0000 0.2619; neighbours 1 Cu at 2.27 Å, 3 In at 2.53 Å
S ×3 at 0.6667 0.3333 0.0895; neighbours 3 Cu at 2.37 Å, 3 In at 2.78 Å
Volume 76.9 Å³ per formula unit, formation energy -225 kJ/mol
Same arrangement of atoms: CuFeS2

---

Cu2In2SiS6
Space group Cc (No. 9), 44 atoms in the conventional cell
Cell: a = 11.855 Å, b = 6.770 Å, c = 11.893 Å, β = 110.29 °
In ×4 at 0.9186 0.6124 0.5586; neighbours 5 S at 2.46–3.45 Å
In ×4 at 0.7404 0.4302 0.2528; neighbours 4 S at 2.46–2.49 Å
Cu ×4 at 0.1020 0.2792 0.4073; neighbours 4 S at 2.37–2.48 Å
Cu ×4 at 0.9001 0.8885 0.2527; neighbours 4 S at 2.37–2.43 Å
Si ×4 at 0.1690 0.2413 0.9947; neighbours 4 S at 2.09 Å
S ×4 at 0.9175 0.7637 0.7477; neighbours 2 Cu at 2.37 Å, 2 In at 2.48–2.49 Å
S ×4 at 0.0922 0.7350 0.3073; neighbours 1 Si at 2.10 Å, 1 Cu at 2.38 Å, 1 In at 2.46 Å
S ×4 at 0.7854 0.7475 0.3641; neighbours 2 Cu at 2.40 Å, 2 In at 2.48 Å
S ×4 at 0.5955 0.4897 0.0464; neighbours 1 Si at 2.10 Å, 1 Cu at 2.48 Å, 2 In at 2.49–3.45 Å
S ×4 at 0.8569 0.7450 0.0554; neighbours 1 Si at 2.09 Å, 1 Cu at 2.43 Å, 1 In at 2.52 Å
S ×4 at 0.1190 0.5020 0.5656; neighbours 1 Si at 2.10 Å, 1 Cu at 2.37 Å, 1 In at 2.46 Å
Volume 223.8 Å³ per formula unit, formation energy -716 kJ/mol

---

CuSm2InS5
Space group Pnma (No. 62), 36 atoms in the conventional cell
Cell: a = 11.307 Å, b = 3.840 Å, c = 16.473 Å
Sm ×4 at 0.1344 0.7500 0.4046; neighbours 8 S at 2.82–3.11 Å
Sm ×4 at 0.4739 0.7500 0.3191; neighbours 8 S at 2.85–3.12 Å
In ×4 at 0.1949 0.7500 0.6383; neighbours 6 S at 2.54–2.73 Å
Cu ×4 at 0.5853 0.7500 0.4952; neighbours 4 S at 2.27–2.50 Å
S ×4 at 0.7399 0.7500 0.2695; neighbours 2 In at 2.56 Å, 3 Sm at 3.02–3.12 Å
S ×4 at 0.8894 0.7500 0.4644; neighbours 2 In at 2.73 Å, 3 Sm at 2.90–2.94 Å
S ×4 at 0.6851 0.7500 0.6144; neighbours 1 Cu at 2.27 Å, 4 Sm at 2.82–2.85 Å
S ×4 at 0.4039 0.7500 0.5815; neighbours 3 Cu at 2.30–2.50 Å, 1 In at 2.54 Å, 2 Sm at 2.88 Å
S ×4 at 0.4860 0.7500 0.8054; neighbours 1 In at 2.54 Å, 4 Sm at 2.85–2.86 Å
Volume 178.8 Å³ per formula unit, formation energy -1409 kJ/mol

---

CuInSnS4
Space group Imma (No. 74), 28 atoms in the conventional cell
Cell: a = 7.387 Å, b = 7.411 Å, c = 10.433 Å
In ×4 at 0.2500 0.7500 0.7500; neighbours 6 S at 2.58–2.61 Å
Cu ×4 at 0.5000 0.7500 0.3657; neighbours 4 S at 2.30–2.36 Å
Sn ×4 at 0.5000 0.0000 0.0000; neighbours 6 S at 2.53–2.57 Å
S ×8 at 0.7420 0.7500 0.0005; neighbours 1 Cu at 2.36 Å, 2 Sn at 2.57 Å, 1 In at 2.61 Å
S ×8 at 0.5000 0.5077 0.7579; neighbours 1 Cu at 2.30 Å, 1 Sn at 2.53 Å, 2 In at 2.58 Å
Volume 142.8 Å³ per formula unit, formation energy -416 kJ/mol

---

Zn3CuInS5
Space group P1 (No. 1), 20 atoms in the conventional cell
Cell: a = 6.312 Å, b = 6.661 Å, c = 10.176 Å, α = 70.90 °, β = 89.99 °, γ = 90.00 °
Zn ×1 at 0.4937 0.1305 0.4025; neighbours 4 S at 2.31–2.36 Å
Zn ×1 at 0.5000 0.5347 0.5986; neighbours 4 S at 2.33 Å
Zn ×1 at 0.5069 0.9322 0.7963; neighbours 4 S at 2.33–2.38 Å
Zn ×1 at 0.9985 0.6644 0.0026; neighbours 4 S at 2.32–2.37 Å
Zn ×1 at 0.0004 0.0672 0.2072; neighbours 4 S at 2.31–2.36 Å
Zn ×1 at 0.0007 0.8706 0.5911; neighbours 4 S at 2.30–2.39 Å
In ×1 at 0.4997 0.7350 0.2008; neighbours 4 S at 2.45 Å
In ×1 at 0.9983 0.2719 0.8007; neighbours 4 S at 2.44–2.48 Å
Cu ×1 at 0.4976 0.3325 0.0012; neighbours 4 S at 2.31–2.33 Å
Cu ×1 at 0.9984 0.4612 0.3988; neighbours 4 S at 2.31–2.34 Å
S ×1 at 0.1315 0.3346 0.0093; neighbours 1 Cu at 2.31 Å, 2 Zn at 2.33–2.36 Å, 1 In at 2.44 Å
S ×1 at 0.1104 0.7336 0.2010; neighbours 2 Zn at 2.32–2.35 Å, 1 Cu at 2.33 Å, 1 In at 2.46 Å
S ×1 at 0.1273 0.1359 0.4008; neighbours 3 Zn at 2.30–2.31 Å, 1 Cu at 2.31 Å
S ×1 at 0.1288 0.5413 0.5908; neighbours 1 Cu at 2.34 Å, 2 Zn at 2.34 Å, 1 In at 2.44 Å
S ×1 at 0.1302 0.9227 0.7984; neighbours 3 Zn at 2.37–2.39 Å, 1 In at 2.48 Å
S ×1 at 0.6093 0.2667 0.8012; neighbours 1 Cu at 2.33 Å, 2 Zn at 2.34 Å, 1 In at 2.46 Å
S ×1 at 0.6285 0.6638 0.9924; neighbours 2 Zn at 2.33 Å, 1 Cu at 2.33 Å, 1 In at 2.46 Å
S ×1 at 0.6291 0.0814 0.2004; neighbours 1 Cu at 2.32 Å, 2 Zn at 2.35 Å, 1 In at 2.45 Å
S ×1 at 0.6318 0.4556 0.4069; neighbours 1 Cu at 2.32 Å, 2 Zn at 2.33 Å, 1 In at 2.45 Å
S ×1 at 0.6289 0.8642 0.5992; neighbours 4 Zn at 2.33–2.36 Å
Volume 202.1 Å³ per formula unit, formation energy -853 kJ/mol

---

ZnCu2In2S5
Space group Cm (No. 8), 20 atoms in the conventional cell
Cell: a = 20.204 Å, b = 3.903 Å, c = 5.463 Å, β = 105.67 °
Zn ×2 at 0.4054 0.0000 0.4044; neighbours 4 S at 2.29–2.40 Å
In ×2 at 0.3008 0.5000 0.7923; neighbours 4 S at 2.44–2.48 Å
In ×2 at 0.0960 0.5000 0.5962; neighbours 4 S at 2.43–2.48 Å
Cu ×2 at 0.4989 0.5000 0.0068; neighbours 4 S at 2.30–2.35 Å
Cu ×2 at 0.1990 0.0000 0.2022; neighbours 4 S at 2.30–2.34 Å
S ×2 at 0.4964 0.0000 0.2285; neighbours 1 Zn at 2.29 Å, 2 Cu at 2.30 Å, 1 In at 2.43 Å
S ×2 at 0.4046 0.5000 0.6448; neighbours 1 Cu at 2.35 Å, 2 Zn at 2.35 Å, 1 In at 2.44 Å
S ×2 at 0.3002 0.0000 0.0709; neighbours 1 Cu at 2.34 Å, 1 Zn at 2.40 Å, 2 In at 2.48 Å
S ×2 at 0.1990 0.5000 0.4302; neighbours 2 Cu at 2.31 Å, 2 In at 2.44–2.48 Å
S ×2 at 0.0996 0.0000 0.8738; neighbours 2 Cu at 2.30–2.34 Å, 2 In at 2.46 Å
Volume 207.4 Å³ per formula unit, formation energy -704 kJ/mol

---

CuIn2Se4
Space group I-4 (No. 82), 14 atoms in the conventional cell
Cell: a = 5.552 Å, c = 11.448 Å
In ×2 at 0.0000 0.0000 0.5000; neighbours 4 Se at 2.58 Å
In ×2 at 0.0000 0.5000 0.2500; neighbours 4 Se at 2.58 Å
Cu ×2 at 0.0000 0.0000 0.0000; neighbours 4 Se at 2.40 Å
Se ×8 at 0.2952 0.2343 0.3677; neighbours 1 Cu at 2.40 Å, 2 In at 2.58 Å
Volume 176.4 Å³ per formula unit, formation energy -323 kJ/mol
Same arrangement of atoms: ZnGa2Se4, ZnGa2S4

---

CuInSe2
Space group I-42d (No. 122), 16 atoms in the conventional cell
Cell: a = 5.764 Å, c = 11.582 Å
In ×4 at 0.0000 0.5000 0.7500; neighbours 4 Se at 2.58 Å
Cu ×4 at 0.0000 0.5000 0.2500; neighbours 4 Se at 2.42 Å
Se ×8 at 0.7500 0.7262 0.3750; neighbours 2 Cu at 2.42 Å, 2 In at 2.58 Å
Volume 96.2 Å³ per formula unit, formation energy -229 kJ/mol
Same arrangement of atoms: CuAlSe2, MnGeP2, CuAlTe2, BeGeP2